# Relaxed crystal structures (computed, ±0.7 kcal/mol per atom)

### Ba2ZnCu3F14
Space group C2/c (No. 15), 80 atoms in the conventional cell
Cell: a = 13.691 Å, b = 5.144 Å, c = 14.179 Å, β = 91.26 °
Ba ×8 at 0.8116 0.9391 0.3801
Zn ×4 at 0.5000 0.9430 0.2500
Cu ×8 at 0.8815 0.9918 0.1261
Cu ×4 at 0.0000 0.5000 0.0000
F ×8 at 0.5058 0.3973 0.6619
F ×8 at 0.8688 0.7148 0.5469
F ×8 at 0.7466 0.4193 0.4121
F ×8 at 0.9468 0.5592 0.3768
F ×8 at 0.8336 0.2000 0.2233
F ×8 at 0.8855 0.7012 0.2068
F ×8 at 0.5773 0.6920 0.9815
Volume 249.6 Å³ per formula unit, formation energy -1177 kcal/mol

---

### BaCuGdFeO5
Space group P4mm (No. 99), 9 atoms in the conventional cell
Cell: a = 3.874 Å, c = 7.693 Å
Ba ×1 at 0.0000 0.0000 0.7348
Gd ×1 at 0.0000 0.0000 0.2040
Fe ×1 at 0.5000 0.5000 0.4540
Cu ×1 at 0.5000 0.5000 0.9908
O ×2 at 0.0000 0.5000 0.0169
O ×2 at 0.0000 0.5000 0.3892
O ×1 at 0.5000 0.5000 0.6923
Volume 115.4 Å³ per formula unit, formation energy -513 kcal/mol

---

### Ba2Cu2La2Fe2O11
Space group Cm (No. 8), 76 atoms in the conventional cell
Cell: a = 7.771 Å, b = 7.932 Å, c = 15.652 Å, β = 90.03 °
Ba ×4 at 0.2468 0.7487 0.3758
Ba ×4 at 0.2464 0.2499 0.1258
La ×4 at 0.2502 0.7484 0.8776
La ×4 at 0.7529 0.7492 0.6269
Fe ×2 at 0.4998 0.5000 0.7479
Fe ×2 at 0.0008 0.5000 0.5194
Fe ×2 at 0.4967 0.5000 0.2674
Fe ×2 at 0.0068 0.5000 0.9952
Cu ×2 at 0.9987 0.5000 0.7538
Cu ×2 at 0.5079 0.5000 0.5056
Cu ×2 at 0.9968 0.5000 0.2426
Cu ×2 at 0.5033 0.5000 0.9898
O ×2 at 0.0436 0.5000 0.8730
O ×2 at 0.7372 0.5000 0.7755
O ×4 at 0.0000 0.7632 0.7464
O ×2 at 0.5537 0.5000 0.6277
O ×2 at 0.4453 0.5000 0.8588
O ×2 at 0.2612 0.5000 0.7210
O ×2 at 0.2400 0.5000 0.5241
O ×4 at 0.0060 0.2683 0.5134
O ×2 at 0.9505 0.5000 0.6372
O ×2 at 0.7772 0.5000 0.4880
O ×2 at 0.7435 0.5000 0.2517
O ×4 at 0.9975 0.7530 0.2497
O ×2 at 0.4868 0.5000 0.3857
O ×2 at 0.2515 0.5000 0.2451
O ×2 at 0.2571 0.5000 0.0036
O ×4 at 0.0028 0.2447 0.9850
O ×2 at 0.9860 0.5000 0.1076
O ×2 at 0.7522 0.5000 0.9760
Volume 241.2 Å³ per formula unit, formation energy -1007 kcal/mol

---

### BaMgCuYFeO5
Space group Cm (No. 8), 20 atoms in the conventional cell
Cell: a = 19.086 Å, b = 4.176 Å, c = 3.308 Å, β = 91.74 °
Ba ×2 at 0.6449 0.5000 0.5621
Y ×2 at 0.4392 0.5000 0.5331
Mg ×2 at 0.2667 0.5000 0.4402
Fe ×2 at 0.3413 0.0000 0.9791
Cu ×2 at 0.5254 0.0000 0.0423
O ×2 at 0.3535 0.5000 0.9978
O ×2 at 0.2806 0.0000 0.4897
O ×2 at 0.5254 0.5000 0.0252
O ×2 at 0.4322 0.0000 0.3713
O ×2 at 0.1906 0.5000 0.9880
Volume 131.8 Å³ per formula unit, formation energy -553 kcal/mol

---

### BaMgCuYFeO5
Space group Imm2 (No. 44), 20 atoms in the conventional cell
Cell: a = 3.372 Å, b = 4.155 Å, c = 18.607 Å
Ba ×2 at 0.5000 0.0000 0.4891
Y ×2 at 0.0000 0.5000 0.1961
Mg ×2 at 0.5000 0.0000 0.2949
Fe ×2 at 0.0000 0.5000 0.3752
Cu ×2 at 0.5000 0.0000 0.0939
O ×2 at 0.5000 0.5000 0.2873
O ×2 at 0.0000 0.0000 0.3689
O ×2 at 0.0000 0.0000 0.2223
O ×2 at 0.5000 0.5000 0.1145
O ×2 at 0.0000 0.5000 0.4805
Volume 130.4 Å³ per formula unit, formation energy -570 kcal/mol

---

### BaCuPrFeO5
Space group P4mm (No. 99), 9 atoms in the conventional cell
Cell: a = 3.906 Å, c = 7.744 Å
Ba ×1 at 0.0000 0.0000 0.7601
Pr ×1 at 0.0000 0.0000 0.2312
Fe ×1 at 0.5000 0.5000 0.4860
Cu ×1 at 0.5000 0.5000 0.0131
O ×2 at 0.0000 0.5000 0.0387
O ×2 at 0.0000 0.5000 0.4241
O ×1 at 0.5000 0.5000 0.7220
Volume 118.1 Å³ per formula unit, formation energy -510 kcal/mol

---

### Ba4Cu4Pr4Fe4O21
Space group I4mm (No. 107), 74 atoms in the conventional cell
Cell: a = 5.519 Å, c = 30.899 Å
Ba ×4 at 0.5000 0.0000 0.1307
Ba ×4 at 0.0000 0.5000 0.3701
Pr ×4 at 0.5000 0.0000 0.0003
Pr ×4 at 0.0000 0.5000 0.2502
Fe ×2 at 0.0000 0.0000 0.4405
Fe ×2 at 0.5000 0.5000 0.4335
Fe ×2 at 0.5000 0.5000 0.0609
Fe ×2 at 0.0000 0.0000 0.0660
Cu ×2 at 0.5000 0.5000 0.1947
Cu ×2 at 0.0000 0.0000 0.1950
Cu ×2 at 0.5000 0.5000 0.3056
Cu ×2 at 0.0000 0.0000 0.3047
O ×8 at 0.7418 0.2582 0.4474
O ×8 at 0.7495 0.2505 0.2021
O ×8 at 0.2417 0.7583 0.0504
O ×8 at 0.7513 0.2487 0.2990
O ×2 at 0.5000 0.5000 0.1209
O ×2 at 0.0000 0.0000 0.3823
O ×2 at 0.0000 0.0000 0.1253
O ×2 at 0.5000 0.5000 0.3743
O ×2 at 0.0000 0.0000 0.4980
Volume 470.6 Å³ per formula unit, formation energy -2048 kcal/mol

---

### BaCuTmFeO5
Space group P4mm (No. 99), 9 atoms in the conventional cell
Cell: a = 3.841 Å, c = 7.667 Å
Ba ×1 at 0.5000 0.5000 0.7381
Tm ×1 at 0.5000 0.5000 0.2047
Fe ×1 at 0.0000 0.0000 0.4498
Cu ×1 at 0.0000 0.0000 0.9969
O ×2 at 0.5000 0.0000 0.0224
O ×2 at 0.5000 0.0000 0.3819
O ×1 at 0.0000 0.0000 0.6897
Volume 113.1 Å³ per formula unit, formation energy -517 kcal/mol

# Crystal structures of Ba10MgMn6O24F2 (±30 kJ/mol)

a) P1, 734.8 Å³ per formula unit, energy above the lowest 62.1 kJ/mol; a = 8.043 Å, b = 10.208 Å, c = 10.291 Å, α = 60.5 °, β = 89.2 °, γ = 87.4 °
   Ba: 6 to 9 O at 2.48–3.59 Å, 0 to 2 F at 2.66–2.85 Å
   Mg: 3 O at 1.85–1.97 Å, 1 F at 1.90 Å
   Mn: 4 O at 1.69–1.86 Å
   O: 1 Mn at 1.69–1.86 Å, 2 to 4 Ba at 2.48–3.59 Å, 0 to 1 Mg at 1.85–1.97 Å
   F: 0 to 1 Mg at 1.90 Å, 3 to 4 Ba at 2.66–2.85 Å

b) P1, 732.7 Å³ per formula unit, energy above the lowest 38.8 kJ/mol; a = 7.790 Å, b = 10.355 Å, c = 10.418 Å, α = 119.2 °, β = 91.8 °, γ = 90.2 °
   Ba: 6 to 9 O at 2.59–3.53 Å, 0 to 1 F at 2.50–2.62 Å
   Mg: 5 O at 1.97–2.11 Å
   Mn: 4 O at 1.68–1.86 Å
   O: 1 Mn at 1.68–1.86 Å, 3 to 5 Ba at 2.59–3.53 Å, 0 to 1 Mg at 1.97–2.11 Å
   F: 3 Ba at 2.50–2.62 Å

c) P1, 731.7 Å³ per formula unit, energy above the lowest 0.0 kJ/mol; a = 7.882 Å, b = 10.248 Å, c = 10.306 Å, α = 61.5 °, β = 89.0 °, γ = 89.9 °
   Ba: 7 to 9 O at 2.56–3.63 Å, 0 to 1 F at 2.68–2.90 Å
   Mg: 2 F at 1.88 Å, 2 O at 1.92–1.94 Å
   Mn: 4 O at 1.68–1.86 Å
   O: 1 Mn at 1.68–1.86 Å, 3 to 4 Ba at 2.56–3.63 Å, 0 to 1 Mg at 1.92–1.94 Å
   F: 1 Mg at 1.88 Å, 3 Ba at 2.68–2.90 Å

d) P-1, 730.9 Å³ per formula unit, energy above the lowest 30.7 kJ/mol; a = 7.797 Å, b = 10.345 Å, c = 10.353 Å, α = 61.2 °, β = 87.6 °, γ = 89.1 °
   Ba: 6 to 9 O at 2.58–3.62 Å, 0 to 1 F at 2.57 Å
   Mg: 6 O at 2.12–2.15 Å
   Mn: 4 O at 1.68–1.82 Å
   O: 1 Mn at 1.68–1.82 Å, 3 to 4 Ba at 2.58–3.62 Å, 0 to 1 Mg at 2.12–2.15 Å
   F: 3 Ba at 2.57 Å

e) P1, 727.5 Å³ per formula unit, energy above the lowest 5.7 kJ/mol; a = 7.804 Å, b = 10.328 Å, c = 10.380 Å, α = 119.5 °, β = 91.4 °, γ = 91.0 °
   Ba: 6 to 9 O at 2.54–3.60 Å, 0 to 2 F at 2.53–3.01 Å
   Mg: 5 O at 1.97–2.24 Å
   Mn: 4 O at 1.68–1.85 Å
   O: 1 Mn at 1.68–1.85 Å, 0 to 1 Mg at 1.97–2.24 Å, 3 to 4 Ba at 2.54–3.60 Å
   F: 3 to 4 Ba at 2.53–3.01 Å

# BaLF4 in Cmc2_1 (No. 36): L = Fe, Co, Ni and Zn (±0.03 eV per atom)

| compound | a (Å) | b (Å) | c (Å) | volume per formula unit (Å³) | L–F distance (Å) | formation energy from the elements (eV per formula unit) |
| --- | --- | --- | --- | --- | --- | --- |
| BaFeF4 | 4.248 | 14.803 | 5.725 | 90.0 | 1.97 | -20.01 |
| BaCoF4 | 4.177 | 14.542 | 5.829 | 88.5 | 1.98 | -19.61 |
| BaNiF4 | 4.142 | 14.398 | 5.778 | 86.1 | 1.95 | -19.51 |
| BaZnF4 | 4.175 | 14.462 | 5.810 | 87.7 | 1.96 | -20.68 |

# Mixtures of solids and their lowest-energy products at 0 K

BaF2 + Ir: no products of lower energy found

AuCl3 + AlCl3: no products of lower energy found

PrF3 + Nb: no products of lower energy found

3 PuF4 + 4 Ce = 3 Pu + 4 CeF3
Formation energies (kJ/mol): PuF4 -1832.61; Ce 0.00; Pu 0.00; CeF3 -1710.06.
ΔE = 3×(0.00) + 4×(-1710.06) − 3×(-1832.61) − 4×(0.00) ≈ -1342 ± 40 kJ/mol

GeF4 + CoF3: no products of lower energy found

3 CoF2 + 2 Y = 3 Co + 2 YF3
Formation energies (kJ/mol): CoF2 -673; Y 0; Co 0; YF3 -1734.
ΔE = 3×(0) + 2×(-1734) − 3×(-673) − 2×(0) = -1449 ± 20 kJ/mol

BaF2 + 2 YbF3 -> BaYb2F8   -0.41 ± 0.08 eV
PmI3 + NiI2: no products of lower energy found

# Crystal structures of BaMgF4 (±7 meV/atom)

1) Cmc2_1, 85.5 Å³ per formula unit, energy above the lowest 0 meV/atom
   Ba: 11 F at 2.60–3.32 Å
   Mg: 6 F at 1.93–2.05 Å
   F: 2 Mg at 2.05 Å, 3 Ba at 2.80–3.32 Å
   F: 1 Mg at 1.96 Å, 3 Ba at 2.62–2.66 Å
   F: 2 Mg at 1.93–2.00 Å, 2 Ba at 2.84 Å
   F: 1 Mg at 1.93 Å, 3 Ba at 2.60–2.98 Å
2) Cmcm, 83.7 Å³ per formula unit, energy above the lowest 10 meV/atom
   Ba: 13 F at 2.62–3.23 Å
   Mg: 6 F at 1.92–2.07 Å
   F: 1 Mg at 1.92 Å, 3 Ba at 2.62–2.76 Å
   F: 2 Mg at 1.93 Å, 4 Ba at 3.23 Å
   F: 2 Mg at 2.07 Å, 3 Ba at 2.98–3.22 Å

# BaMgRF7 in P2_1/c (No. 14): R = Cr, Mo and W (±0.7 kcal/mol per atom)

compound,a (Å),b (Å),c (Å),β (°),volume per formula unit (Å³),R–F distance (Å),formation energy (kcal/mol)
BaMgCrF7,5.489,9.741,9.496,93.1,126.7,1.86,-844
BaMgMoF7,5.577,9.964,9.703,92.8,134.6,2.01,-785
BaMgWF7,5.557,10.038,9.721,92.5,135.4,2.03,-753

# NaBaJF6 in Pna2_1 (No. 33): J = Ti, V, Cr and Fe (±3 kJ/mol per atom)

compound  a (Å)   b (Å)  c (Å)  formation energy (kJ/mol)
NaBaTiF6  18.979  5.679  9.871  -3217
NaBaVF6   18.836  5.571  9.918  -3063
NaBaCrF6  18.814  5.492  9.934  -3004
NaBaFeF6  18.891  5.531  9.918  -2839

# Reactions of solids, 0 K

BaF2 + ZnCl2 -> BaCl2 + ZnF2   -4 ± 4 kJ/mol
4 NdI3 + 3 ZrCl4 -> 4 NdCl3 + 3 ZrI4   -305 ± 20 kJ/mol
2 CsBr + BeI2 -> 2 CsI + BeBr2   -40 ± 5 kJ/mol